Relaxed crystal structures (calculated, from a machine-learned potential, ±0.05 eV per atom)

### Ti2O3
Space group C2/c (No. 15), 40 atoms in the conventional cell
Cell: a = 5.158 Å, b = 8.831 Å, c = 9.444 Å, β = 90.56 °
Ti ×8 at 0.0003 0.6711 0.0249; neighbours 6 O at 1.99–2.10 Å, 1 Ti at 2.60 Å
Ti ×4 at 0.0000 0.6648 0.7500; neighbours 6 O at 2.03 Å, 2 Ti at 2.60 Å
Ti ×4 at 0.0000 0.0000 0.0000; neighbours 6 O at 2.03–2.06 Å
O ×8 at 0.6910 0.6609 0.8824; neighbours 4 Ti at 1.99–2.08 Å
O ×8 at 0.1500 0.1757 0.3822; neighbours 4 Ti at 2.00–2.06 Å
O ×8 at 0.8358 0.5121 0.6135; neighbours 4 Ti at 2.01–2.10 Å
Volume 53.8 Å³ per formula unit, formation energy -15.25 eV per formula unit

---

### TlSr2Cu2PrO7
Space group Pmm2 (No. 25), 13 atoms in the conventional cell
Cell: a = 3.819 Å, b = 12.022 Å, c = 3.842 Å
Sr ×2 at 0.5000 0.2061 0.5074; neighbours 9 O at 2.50–2.82 Å
Pr ×1 at 0.5000 0.5000 0.5046; neighbours 8 O at 2.45 Å
Tl ×1 at 0.0000 0.0000 0.0720; neighbours 4 O at 2.07–2.33 Å
Cu ×2 at 0.0000 0.3570 0.0045; neighbours 5 O at 1.92–2.26 Å
O ×2 at 0.0000 0.1695 0.9804; neighbours 1 Tl at 2.07 Å, 1 Cu at 2.26 Å, 4 Sr at 2.67–2.82 Å
O ×2 at 0.0000 0.3719 0.5043; neighbours 2 Cu at 1.93 Å, 2 Pr at 2.45 Å, 2 Sr at 2.76 Å
O ×2 at 0.5000 0.3728 0.0052; neighbours 2 Cu at 1.92 Å, 2 Pr at 2.45 Å, 2 Sr at 2.77 Å
O ×1 at 0.5000 0.0000 0.4198; neighbours 2 Tl at 2.33 Å, 2 Sr at 2.50 Å
Volume 176.4 Å³ per formula unit, formation energy -27.87 eV per formula unit

---

### NaLiPt
Space group F-43m (No. 216), 12 atoms in the conventional cell
Cell: a = 6.284 Å
Na ×4 at 0.5000 0.5000 0.0000; neighbours 4 Li at 2.72 Å, 4 Pt at 2.72 Å
Li ×4 at 0.7500 0.2500 0.2500; neighbours 4 Na at 2.72 Å, 6 Pt at 3.14 Å
Pt ×4 at 0.2500 0.7500 0.7500; neighbours 4 Na at 2.72 Å, 6 Li at 3.14 Å
Volume 62.0 Å³ per formula unit, formation energy 1.15 eV per formula unit
Same arrangement of atoms: MgCuSn, VRuTe, KYSn, KBaSb

---

### Rb3SbO3
Space group C2/m (No. 12), 28 atoms in the conventional cell
Cell: a = 7.949 Å, b = 10.791 Å, c = 7.612 Å, β = 99.10 °
Rb ×4 at 0.3172 0.0000 0.3506; neighbours 5 O at 2.78–3.11 Å
Rb ×4 at 0.5000 0.3074 0.5000; neighbours 6 O at 2.77–3.01 Å
Rb ×4 at 0.5000 0.7094 0.0000; neighbours 4 O at 2.92–2.95 Å
Sb ×4 at 0.2787 0.0000 0.8327; neighbours 3 O at 1.93 Å
O ×4 at 0.9660 0.0000 0.2407; neighbours 1 Sb at 1.94 Å, 5 Rb at 2.78–2.95 Å
O ×8 at 0.3497 0.8626 0.6988; neighbours 1 Sb at 1.93 Å, 5 Rb at 2.77–3.11 Å
Volume 161.2 Å³ per formula unit, formation energy -11.75 eV per formula unit

---

### Cu2TmS2
Space group P-3m1 (No. 164), 5 atoms in the conventional cell
Cell: a = 3.907 Å, c = 6.405 Å
Tm ×1 at 0.0000 0.0000 0.5000; neighbours 6 S at 2.78 Å
Cu ×2 at 0.6667 0.3333 0.1301; neighbours 4 S at 2.37–2.41 Å
S ×2 at 0.6667 0.3333 0.7540; neighbours 4 Cu at 2.37–2.41 Å, 3 Tm at 2.78 Å
Volume 84.7 Å³ per formula unit, formation energy -5.25 eV per formula unit
Same arrangement of atoms: Cu2YbS2, Cu2DyS2, Zn2CdN2

---

### CuTa2O6
Space group Imm2 (No. 44), 18 atoms in the conventional cell
Cell: a = 5.631 Å, b = 7.408 Å, c = 5.157 Å
Ta ×4 at 0.0000 0.2454 0.0085; neighbours 6 O at 1.92–2.04 Å
Cu ×2 at 0.0000 0.5000 0.5812; neighbours 5 O at 1.99–2.22 Å
O ×8 at 0.2750 0.8154 0.2151; neighbours 2 Ta at 1.93–2.04 Å, 1 Cu at 1.99 Å
O ×2 at 0.0000 0.5000 0.1501; neighbours 2 Ta at 2.02 Å, 1 Cu at 2.22 Å
O ×2 at 0.0000 0.0000 0.8892; neighbours 2 Ta at 1.92 Å
Volume 107.6 Å³ per formula unit, formation energy -22.54 eV per formula unit